Crystal structures (calculated, ±3 kJ/mol per atom)

Li9Co5Mn2O16
Space group Pm (No. 6), 32 atoms in the conventional cell
Cell: a = 9.767 Å, b = 2.811 Å, c = 9.899 Å, β = 108.90 °
Li ×1; neighbours 6 O at 1.95–2.19 Å
Li ×1; neighbours 6 O at 1.90–2.32 Å
Li ×1; neighbours 6 O at 1.97–2.17 Å
Li ×1; neighbours 6 O at 2.04–2.23 Å
Li ×1; neighbours 6 O at 2.01–2.20 Å
Li ×1; neighbours 6 O at 2.01–2.16 Å
Li ×1; neighbours 6 O at 1.98–2.14 Å
Li ×1; neighbours 6 O at 1.90–2.20 Å
Li ×1; neighbours 6 O at 1.94–2.15 Å
Mn ×1; neighbours 6 O at 1.85–1.94 Å, 2 Mn at 2.81 Å
Mn ×1; neighbours 6 O at 1.74–2.08 Å, 2 Mn at 2.81 Å
Co ×1; neighbours 6 O at 1.91 Å
Co ×1; neighbours 6 O at 1.91 Å
Co ×1; neighbours 6 O at 1.91 Å
Co ×1; neighbours 6 O at 1.91–1.92 Å
Co ×1; neighbours 6 O at 1.84–2.03 Å
O ×1; neighbours 2 Mn at 1.90 Å, 1 Co at 2.03 Å, 3 Li at 2.10–2.19 Å
O ×1; neighbours 3 Co at 1.91 Å, 3 Li at 2.09–2.11 Å
O ×1; neighbours 1 Mn at 1.74 Å, 5 Li at 1.97–2.15 Å
O ×1; neighbours 2 Co at 1.89 Å, 4 Li at 1.95–2.04 Å
O ×1; neighbours 3 Co at 1.91 Å, 3 Li at 2.01–2.32 Å
O ×1; neighbours 3 Mn at 1.94–1.96 Å, 3 Li at 2.16 Å
O ×1; neighbours 3 Co at 1.92 Å, 3 Li at 2.07 Å
O ×1; neighbours 3 Co at 1.91 Å, 3 Li at 1.98–2.20 Å
O ×1; neighbours 3 Co at 1.91 Å, 3 Li at 2.02–2.23 Å
O ×1; neighbours 2 Mn at 1.88 Å, 4 Li at 2.01–2.16 Å
O ×1; neighbours 3 Co at 1.92 Å, 3 Li at 2.01–2.11 Å
O ×1; neighbours 3 Co at 1.91 Å, 3 Li at 2.02–2.18 Å
O ×1; neighbours 3 Mn at 1.91–2.08 Å, 3 Li at 2.14–2.20 Å
O ×1; neighbours 3 Co at 1.92 Å, 3 Li at 2.03–2.13 Å
O ×1; neighbours 1 Mn at 1.85 Å, 2 Co at 1.97 Å, 3 Li at 2.10 Å
O ×1; neighbours 1 Co at 1.84 Å, 5 Li at 1.90–1.94 Å
Volume 257.1 Å³ per formula unit, formation energy -5813 kJ/mol

---

Li7CoMn4O12
Space group P2/m (No. 10), 24 atoms in the conventional cell
Cell: a = 5.211 Å, b = 2.814 Å, c = 14.229 Å, β = 92.65 °
Li ×1; neighbours 6 O at 2.09–2.16 Å
Li ×2; neighbours 6 O at 1.97–2.22 Å
Li ×1; neighbours 6 O at 2.10–2.16 Å
Li ×2; neighbours 6 O at 2.08–2.29 Å
Li ×1; neighbours 6 O at 2.07–2.12 Å
Mn ×2; neighbours 6 O at 1.92–2.23 Å, 2 Mn at 2.81 Å
Mn ×2; neighbours 6 O at 1.91–2.22 Å, 2 Mn at 2.81 Å
Co ×1; neighbours 6 O at 1.81–1.92 Å
O ×2; neighbours 3 Mn at 1.93–2.22 Å, 3 Li at 2.10–2.16 Å
O ×2; neighbours 3 Mn at 1.92–2.21 Å, 3 Li at 2.14–2.22 Å
O ×2; neighbours 2 Co at 1.92 Å, 4 Li at 1.97–2.12 Å
O ×2; neighbours 3 Mn at 1.92–2.23 Å, 3 Li at 2.09–2.16 Å
O ×2; neighbours 3 Mn at 1.91–2.19 Å, 3 Li at 2.15–2.23 Å
O ×2; neighbours 1 Co at 1.81 Å, 5 Li at 1.98–2.29 Å
Volume 208.4 Å³ per formula unit, formation energy -4625 kJ/mol

---

Li7Co3Mn2O12
Space group P1 (No. 1), 24 atoms in the conventional cell
Cell: a = 5.629 Å, b = 6.322 Å, c = 6.366 Å, α = 96.84 °, β = 116.20 °, γ = 102.86 °
Li ×1; neighbours 6 O at 2.01–2.20 Å
Li ×1; neighbours 6 O at 1.99–2.18 Å
Li ×1; neighbours 6 O at 2.04–2.11 Å
Li ×1; neighbours 6 O at 2.03–2.20 Å
Li ×1; neighbours 6 O at 2.00–2.15 Å
Li ×1; neighbours 6 O at 1.98–2.12 Å
Li ×1; neighbours 6 O at 1.97–2.09 Å
Mn ×1; neighbours 6 O at 1.83–1.94 Å, 1 Mn at 2.79 Å
Mn ×1; neighbours 6 O at 1.83–1.93 Å, 1 Mn at 2.79 Å
Co ×1; neighbours 6 O at 1.88–1.97 Å
Co ×1; neighbours 6 O at 1.89–1.95 Å
Co ×1; neighbours 6 O at 1.89–1.95 Å
O ×1; neighbours 2 Mn at 1.93 Å, 1 Co at 1.95 Å, 3 Li at 2.08–2.11 Å
O ×1; neighbours 1 Mn at 1.83 Å, 1 Co at 1.95 Å, 4 Li at 2.03–2.12 Å
O ×1; neighbours 2 Co at 1.89 Å, 4 Li at 1.98–2.03 Å
O ×1; neighbours 2 Mn at 1.91 Å, 1 Co at 1.97 Å, 3 Li at 2.11–2.15 Å
O ×1; neighbours 1 Mn at 1.83 Å, 1 Co at 1.95 Å, 4 Li at 2.01–2.12 Å
O ×1; neighbours 3 Co at 1.90 Å, 3 Li at 2.08–2.18 Å
O ×1; neighbours 2 Co at 1.88 Å, 4 Li at 1.98–2.05 Å
O ×1; neighbours 1 Mn at 1.93 Å, 2 Co at 1.94 Å, 3 Li at 2.03–2.11 Å
O ×1; neighbours 2 Mn at 1.92 Å, 1 Co at 1.94 Å, 3 Li at 2.10–2.16 Å
O ×1; neighbours 2 Co at 1.89 Å, 4 Li at 1.97–2.05 Å
O ×1; neighbours 2 Co at 1.92 Å, 1 Mn at 1.94 Å, 3 Li at 2.04–2.20 Å
O ×1; neighbours 2 Mn at 1.88 Å, 4 Li at 2.05–2.09 Å
Volume 192.0 Å³ per formula unit, formation energy -4507 kJ/mol

---

Li4Co2MnO7
Space group P-1 (No. 2), 28 atoms in the conventional cell
Cell: a = 2.857 Å, b = 6.314 Å, c = 13.156 Å, α = 94.35 °, β = 94.62 °, γ = 103.02 °
Li ×2; neighbours 6 O at 2.03–2.14 Å
Li ×2; neighbours 6 O at 2.05–2.19 Å
Li ×2; neighbours 6 O at 1.95–2.16 Å
Li ×1; neighbours 6 O at 2.04–2.27 Å
Li ×1; neighbours 6 O at 2.03 Å
Mn ×2; neighbours 6 O at 1.88–2.18 Å, 1 Mn at 2.81 Å
Co ×2; neighbours 6 O at 1.89–1.96 Å
Co ×2; neighbours 6 O at 1.79–1.95 Å
O ×2; neighbours 3 Mn at 1.92–2.18 Å, 3 Li at 2.04–2.14 Å
O ×2; neighbours 3 Co at 1.90–1.95 Å, 3 Li at 2.10–2.19 Å
O ×2; neighbours 1 Co at 1.79 Å, 5 Li at 1.95–2.07 Å
O ×2; neighbours 2 Mn at 1.88–2.11 Å, 1 Co at 1.93 Å, 3 Li at 2.07–2.16 Å
O ×2; neighbours 2 Co at 1.86–1.91 Å, 4 Li at 2.03–2.11 Å
O ×2; neighbours 3 Co at 1.89–1.95 Å, 3 Li at 2.08–2.12 Å
O ×2; neighbours 1 Mn at 1.94 Å, 2 Co at 1.94–1.96 Å, 3 Li at 2.03–2.27 Å
Volume 114.7 Å³ per formula unit, formation energy -2485 kJ/mol